Li4EO4 in Cmcm (No. 63): E = Ti, Zr and Hf (computed, ±0.03 eV/atom)

| compound | a (Å) | b (Å) | c (Å) | volume per formula unit (Å³) | E–O distance (Å) | formation energy (eV/atom) |
| --- | --- | --- | --- | --- | --- | --- |
| Li4TiO4 | 7.869 | 7.345 | 6.103 | 88.2 | 1.82 | -2.617 |
| Li4ZrO4 | 8.144 | 7.264 | 6.391 | 94.5 | 1.97 | -2.646 |
| Li4HfO4 | 8.120 | 7.305 | 6.355 | 94.2 | 1.96 | -2.675 |

* * *

Li4Mn2G3Sb3O16 in Cm (No. 8): G = V, Cr, Fe and Ni (±0.7 kcal/mol per atom)

| compound | a (Å) | b (Å) | c (Å) | β (°) | volume per formula unit (Å³) | energy of formation (kcal/mol) |
| --- | --- | --- | --- | --- | --- | --- |
| Li4Mn2V3Sb3O16 | 10.491 | 6.038 | 9.830 | 90.1 | 311.3 | -1379 |
| Li4Mn2Cr3Sb3O16 | 10.371 | 6.023 | 9.838 | 90.1 | 307.2 | -1338 |
| Li4Mn2Fe3Sb3O16 | 10.478 | 6.032 | 9.833 | 90.2 | 310.7 | -1217 |
| Li4Mn2Ni3Sb3O16 | 10.297 | 6.013 | 9.463 | 92.6 | 292.6 | -1143 |

* * *

Li5GO4 in Pbca (No. 61): G = Al, Ga and In (±0.03 eV per atom)

| compound | a (Å) | b (Å) | c (Å) | G–O distance (Å) | formation energy from the elements (eV per formula unit) |
| --- | --- | --- | --- | --- | --- |
| Li5AlO4 | 8.887 | 9.041 | 9.009 | 1.76 | -25.07 |
| Li5GaO4 | 9.025 | 9.112 | 9.095 | 1.83 | -22.11 |
| Li5InO4 | 9.191 | 9.295 | 9.442 | 2.01 | -20.15 |